# Crystal structure (computed, ±0.03 eV per atom)

BaCoGd2O5
Space group Immm (No. 71), 18 atoms in the conventional cell
Cell: a = 3.757 Å, b = 5.808 Å, c = 11.557 Å
Ba ×2; neighbours 10 O at 2.90–2.95 Å
Gd ×4; neighbours 7 O at 2.27–2.43 Å
Co ×2; neighbours 6 O at 1.88–2.22 Å
O ×8; neighbours 1 Co at 2.22 Å, 3 Gd at 2.27–2.43 Å, 2 Ba at 2.95 Å
O ×2; neighbours 2 Co at 1.88 Å, 2 Gd at 2.35 Å, 2 Ba at 2.90 Å
Volume 126.1 Å³ per formula unit, formation energy -27.72 eV per formula unit